## Relaxed crystal structure (computed, ±0.05 eV per atom)

### Dy2Au2In
Space group P4/mbm (No. 127), 10 atoms in the conventional cell
Cell: a = 7.785 Å, c = 3.740 Å
Dy ×4 at 0.8297 0.3297 0.5000; neighbours 6 Au at 2.90–3.00 Å, 4 In at 3.44 Å, 7 Dy at 3.74–4.09 Å
In ×2 at 0.0000 0.0000 0.0000; neighbours 4 Au at 3.06 Å, 8 Dy at 3.44 Å
Au ×4 at 0.6284 0.1284 0.0000; neighbours 1 Au at 2.83 Å, 6 Dy at 2.90–3.00 Å, 2 In at 3.06 Å
Volume 113.3 Å³ per formula unit, formation energy -4.24 eV per formula unit